TAl, T = Tb, Dy, Ho, Er, Tm and Lu, space group Pbcm (No. 57) (calculated, ±1.2 kcal/mol per atom)

| compound | a (Å) | b (Å) | c (Å) | T–Al distance (Å) | energy of formation (kcal/mol) |
| --- | --- | --- | --- | --- | --- |
| TbAl | 5.835 | 11.417 | 5.591 | 3.05 | -22 |
| DyAl | 5.811 | 11.355 | 5.566 | 3.03 | -22 |
| HoAl | 5.787 | 11.301 | 5.550 | 3.02 | -22 |
| ErAl | 5.769 | 11.258 | 5.535 | 3.00 | -22 |
| TmAl | 5.755 | 11.224 | 5.526 | 2.99 | -22 |
| LuAl | 5.718 | 11.137 | 5.496 | 2.97 | -21 |

---

EAl3B4O12, E = Sm, Tb, Dy and Ho, space group R32 (No. 155) (±0.7 kcal/mol per atom)

compound    a (Å)  c (Å)  volume per formula unit (Å³)  E–O distance (Å)  formation energy (kcal/mol)
SmAl3B4O12  9.290  7.245  180.5                         2.35              −1480
TbAl3B4O12  9.268  7.214  178.9                         2.32              −1484
DyAl3B4O12  9.262  7.203  178.4                         2.32              −1486
HoAl3B4O12  9.255  7.193  177.9                         2.31              −1487